Crystal structures (computed, machine-learned potential, ±5 kJ/mol per atom)

### MoWTeS3
Space group P3m1 (No. 156), 12 atoms in the conventional cell
Cell: a = 3.234 Å, c = 33.739 Å
Te ×1 at 0.6667 0.3333 0.7150
Te ×1 at 0.6667 0.3333 0.6011
Mo ×1 at 0.6667 0.3333 0.4613
Mo ×1 at 0.0000 0.0000 0.2819
W ×1 at 0.6667 0.3333 0.1017
W ×1 at 0.0000 0.0000 0.6581
S ×1 at 0.6667 0.3333 0.3274
S ×1 at 0.0000 0.0000 0.0560
S ×1 at 0.0000 0.0000 0.4158
S ×1 at 0.0000 0.0000 0.1474
S ×1 at 0.0000 0.0000 0.5068
S ×1 at 0.6667 0.3333 0.2364
Volume 152.8 Å³ per formula unit, formation energy −378 kJ/mol

### Mo3NiB3
Space group Cmcm (No. 63), 28 atoms in the conventional cell
Cell: a = 3.176 Å, b = 8.415 Å, c = 10.704 Å
Ni ×4 at 0.5000 0.5000 0.5000
B ×8 at 0.0000 0.4116 0.3958
B ×4 at 0.0000 0.2923 0.2500
Mo ×8 at 0.5000 0.2124 0.3915
Mo ×4 at 0.5000 0.4991 0.2500
Volume 71.5 Å³ per formula unit, formation energy −330 kJ/mol